Relaxed crystal structure (computed, from a machine-learned potential, ±3 kJ/mol per atom)

CsMg6BO8
Space group P1 (No. 1), 16 atoms in the conventional cell
Cell: a = 5.243 Å, b = 5.992 Å, c = 6.774 Å, α = 88.09 °, β = 89.47 °, γ = 84.50 °
Cs ×1 at 0.8905 0.1276 0.9793; neighbours 12 O at 2.63–3.92 Å
Mg ×1 at 0.5663 0.5928 0.0228; neighbours 4 O at 1.93–2.04 Å
Mg ×1 at 0.6099 0.3975 0.5083; neighbours 4 O at 1.88–2.22 Å
Mg ×1 at 0.0732 0.5811 0.7460; neighbours 4 O at 1.92–2.02 Å
Mg ×1 at 0.0915 0.5913 0.2647; neighbours 4 O at 1.92–2.10 Å
Mg ×1 at 0.4358 0.8843 0.7215; neighbours 4 O at 1.96–2.09 Å
Mg ×1 at 0.3938 0.0740 0.2521; neighbours 4 O at 1.93–2.20 Å
B ×1 at 0.9309 0.9595 0.4971; neighbours 3 O at 1.36–1.45 Å
O ×1 at 0.0628 0.9093 0.6668; neighbours 1 B at 1.36 Å, 2 Mg at 1.98–2.02 Å, 1 Cs at 2.63 Å
O ×1 at 0.0700 0.9329 0.3264; neighbours 1 B at 1.37 Å, 2 Mg at 2.02–2.10 Å, 1 Cs at 2.72 Å
O ×1 at 0.4550 0.5491 0.7404; neighbours 4 Mg at 1.97–2.04 Å, 1 Cs at 3.59 Å
O ×1 at 0.4323 0.4066 0.2476; neighbours 4 Mg at 2.00–2.02 Å, 2 Cs at 3.35–3.92 Å
O ×1 at 0.9345 0.5846 0.0106; neighbours 3 Mg at 1.92 Å, 2 Cs at 2.79–3.24 Å
O ×1 at 0.9523 0.4688 0.5047; neighbours 3 Mg at 1.88–1.93 Å, 1 Cs at 3.78 Å
O ×1 at 0.4424 0.9143 0.0090; neighbours 3 Mg at 1.93–1.97 Å, 2 Cs at 2.78–3.05 Å
O ×1 at 0.6587 0.0264 0.5027; neighbours 1 B at 1.45 Å, 3 Mg at 2.09–2.22 Å, 2 Cs at 3.55–3.79 Å
Volume 211.7 Å³ per formula unit, formation energy -4141 kJ/mol

* * *

Relaxed crystal structures (±5 kJ/mol per atom)

AuC2
Space group P2/m (No. 10), 3 atoms in the conventional cell
Cell: a = 2.652 Å, b = 5.209 Å, c = 3.466 Å, β = 112.02 °
Au ×1 at 0.5000 0.0000 0.0000; neighbours 2 C at 1.98 Å, 2 Au at 2.65 Å
C ×2 at 0.5000 0.6208 0.0000; neighbours 1 C at 1.26 Å, 1 Au at 1.98 Å
Volume 44.4 Å³ per formula unit, formation energy 438 kJ/mol

MnIn2S4
Space group Fd-3m (No. 227), 56 atoms in the conventional cell, origin choice 2
Cell: a = 10.692 Å
Mn ×8 at 0.8750 0.8750 0.3750; neighbours 4 S at 2.44 Å
In ×16 at 0.5000 0.5000 0.0000; neighbours 6 S at 2.60 Å
S ×32 at 0.9931 0.2569 0.4931; neighbours 1 Mn at 2.44 Å, 3 In at 2.60 Å
Volume 152.8 Å³ per formula unit, formation energy -591 kJ/mol